Relaxed crystal structure (calculated, from a machine-learned potential, ±0.03 eV per atom)

### RbZnPO4
Space group P2_1 (No. 4), 28 atoms in the conventional cell
Cell: a = 8.803 Å, b = 5.403 Å, c = 8.852 Å, β = 90.21 °
Rb ×2 at 0.0037 0.7815 0.3132; neighbours 10 O at 2.80–3.68 Å
Rb ×2 at 0.4905 0.2509 0.8062; neighbours 10 O at 2.84–3.73 Å
Zn ×2 at 0.1718 0.7935 0.9061; neighbours 4 O at 1.94–1.96 Å
Zn ×2 at 0.6738 0.7479 0.5751; neighbours 4 O at 1.93–1.96 Å
P ×2 at 0.8087 0.7910 0.9009; neighbours 4 O at 1.54 Å
P ×2 at 0.6940 0.2557 0.4233; neighbours 4 O at 1.53 Å
O ×2 at 0.6851 0.2114 0.2520; neighbours 1 P at 1.54 Å, 1 Zn at 1.94 Å, 3 Rb at 2.97–3.68 Å
O ×2 at 0.7786 0.0410 0.5009; neighbours 1 P at 1.54 Å, 1 Zn at 1.95 Å, 2 Rb at 2.84–2.95 Å
O ×2 at 0.7814 0.4963 0.4575; neighbours 1 P at 1.54 Å, 1 Zn at 1.96 Å, 3 Rb at 2.80–3.61 Å
O ×2 at 0.5347 0.2800 0.4889; neighbours 1 P at 1.53 Å, 1 Zn at 1.93 Å, 2 Rb at 2.84–3.65 Å
O ×2 at 0.7967 0.6454 0.0499; neighbours 1 P at 1.54 Å, 1 Zn at 1.96 Å, 2 Rb at 2.89–3.04 Å
O ×2 at 0.7768 0.0673 0.9306; neighbours 1 P at 1.54 Å, 1 Zn at 1.94 Å, 3 Rb at 2.92–3.73 Å
O ×2 at 0.0337 0.2588 0.1700; neighbours 1 P at 1.54 Å, 1 Zn at 1.94 Å, 2 Rb at 2.89–3.11 Å
O ×2 at 0.3120 0.1921 0.2094; neighbours 1 P at 1.54 Å, 1 Zn at 1.93 Å, 3 Rb at 2.95–3.63 Å
Volume 105.3 Å³ per formula unit, formation energy -17.25 eV per formula unit